## Reactions of Cr2O3 with oxides of group 3 (computed, ±1.9 kcal/mol)

Sc: reaction Sc2O3 + Cr2O3 → 2 ScCrO3; reaction energy per formula unit formed 1 kcal/mol; change in volume -7.9 %. Y: reaction Y2O3 + Cr2O3 → 2 YCrO3; reaction energy per formula unit formed -8 kcal/mol; change in volume -11.2 %. La: reaction La2O3 + Cr2O3 → 2 LaCrO3; reaction energy per formula unit formed -16 kcal/mol; change in volume -9.7 %.

## Reactions of Fe2O3 with oxides of group 3 (±8 kJ/mol)

element: Sc, Y, La
reaction: Sc2O3 + Fe2O3 -> 2 ScFeO3, Y2O3 + Fe2O3 -> 2 YFeO3, La2O3 + Fe2O3 -> 2 LaFeO3
energy per formula unit of product (kJ/mol): 6, -23, -60

## Reactions of Sc2O3 with oxides of the lanthanides

{"element": "La", "reaction": "La2O3 + Sc2O3 -> 2 LaScO3", "energy per formula unit of product (kJ/mol)": "-34"}
{"element": "Ce", "reaction": "Ce2O3 + Sc2O3 -> 2 CeScO3", "energy per formula unit of product (kJ/mol)": "-26"}
{"element": "Pr", "reaction": "Pr2O3 + Sc2O3 -> 2 PrScO3", "energy per formula unit of product (kJ/mol)": "-22"}
{"element": "Nd", "reaction": "Nd2O3 + Sc2O3 -> 2 NdScO3", "energy per formula unit of product (kJ/mol)": "-20"}
{"element": "Sm", "reaction": "Sm2O3 + Sc2O3 -> 2 SmScO3", "energy per formula unit of product (kJ/mol)": "-12"}
{"element": "Eu", "reaction": "Eu2O3 + Sc2O3 -> 2 EuScO3", "energy per formula unit of product (kJ/mol)": "-2"}
{"element": "Gd", "reaction": "Gd2O3 + Sc2O3 -> 2 GdScO3", "energy per formula unit of product (kJ/mol)": "-7"}
{"element": "Tb", "reaction": "Tb2O3 + Sc2O3 -> 2 TbScO3", "energy per formula unit of product (kJ/mol)": "-3"}
{"element": "Dy", "reaction": "Dy2O3 + Sc2O3 -> 2 DyScO3", "energy per formula unit of product (kJ/mol)": "-2"}
{"element": "Ho", "reaction": "Ho2O3 + Sc2O3 -> 2 HoScO3", "energy per formula unit of product (kJ/mol)": "1"}
{"element": "Er", "reaction": "Er2O3 + Sc2O3 -> 2 ErScO3", "energy per formula unit of product (kJ/mol)": "3"}
{"element": "Tm", "reaction": "Tm2O3 + Sc2O3 -> 2 TmScO3", "energy per formula unit of product (kJ/mol)": "7"}
{"element": "Lu", "reaction": "Lu2O3 + Sc2O3 -> 2 LuScO3", "energy per formula unit of product (kJ/mol)": "17"}

## Reactions of SiO2 with oxides of the alkali metals (±14 kJ/mol)

element	reaction	reaction energy per formula unit formed (kJ/mol)
Li	2 Li2O + SiO2 -> Li4SiO4	−195
Na	2 Na2O + SiO2 -> Na4SiO4	−324
K	2 K2O + SiO2 -> K4SiO4	−378
Rb	2 Rb2O + SiO2 -> Rb4SiO4	−386
Cs	2 Cs2O + SiO2 -> Cs4SiO4	−354